# Bi14WO24 polymorphs (calculated, ±7 meV/atom)

1) I-4, 660.8 Å³ per formula unit, energy above the lowest 8 meV/atom; a = 8.682 Å, c = 17.535 Å
   Bi: 5 to 8 O at 2.06–2.91 Å
   W: 4 O at 1.78 Å
   O: 1 to 4 Bi at 2.06–2.91 Å, 0 to 1 W at 1.78 Å

2) P1, 652.9 Å³ per formula unit, energy above the lowest 0 meV/atom; a = 8.708 Å, b = 8.711 Å, c = 10.546 Å, α = 114.4 °, β = 113.8 °, γ = 90.1 °
   Bi: 5 to 8 O at 2.06–2.92 Å
   W: 4 O at 1.78 Å
   O: 0 to 1 W at 1.78 Å, 0 to 4 Bi at 2.06–2.92 Å


# Bi17W3O34 polymorphs

1) P1, 854.7 Å³ per formula unit, energy above the lowest 0 meV/atom
   Bi: 4 to 7 O at 2.05–2.92 Å
   W: 6 O at 1.76–2.24 Å
   O: 1 to 4 Bi at 2.05–2.92 Å, 0 to 1 W at 1.76–2.24 Å

2) P1, 856.4 Å³ per formula unit, energy above the lowest 7 meV/atom
   Bi: 4 to 7 O at 2.03–2.88 Å
   W: 5 to 6 O at 1.74–2.34 Å
   O: 1 to 4 Bi at 2.03–2.88 Å, 0 to 1 W at 1.74–2.34 Å


# Bi24Br10O31 polymorphs

A) P1, 1437.2 Å³ per formula unit, energy above the lowest 179 meV/atom
   Bi: 2 to 6 O at 2.01–2.91 Å, 0 to 4 Br at 2.74–3.59 Å
   Br: 0 to 6 Bi at 2.74–3.59 Å, 0 to 1 O at 1.87 Å
   O: 2 to 4 Bi at 2.01–2.91 Å, 0 to 1 Br at 1.87 Å

B) P1, 1205.6 Å³ per formula unit, energy above the lowest 0 meV/atom
   Bi: 3 to 9 O at 2.08–2.92 Å, 0 to 4 Br at 3.17–3.59 Å
   Br: 6 to 8 Bi at 3.17–3.59 Å
   O: 3 to 4 Bi at 2.08–2.92 Å


# Bi2B8O15 polymorphs (±16 kJ/mol)

a) P-1, 290.7 Å³ per formula unit, relative energy 0.0 kJ/mol; a = 4.304 Å, b = 6.460 Å, c = 21.698 Å, α = 92.3 °, β = 90.2 °, γ = 105.3 °
   Bi: 6 O at 2.10–2.83 Å
   B: 3 to 4 O at 1.34–1.50 Å
   O: 1 to 2 B at 1.34–1.50 Å, 0 to 2 Bi at 2.10–2.83 Å

b) P2_1, 291.6 Å³ per formula unit, relative energy 0.0 kJ/mol; a = 4.304 Å, b = 21.756 Å, c = 6.457 Å, β = 105.3 °
   Bi: 6 O at 2.10–2.84 Å
   B: 3 to 4 O at 1.33–1.49 Å
   O: 1 to 2 B at 1.33–1.49 Å, 0 to 2 Bi at 2.10–2.84 Å


# Bi2MoO6 polymorphs (±7 meV/atom)

1) P1, 119.8 Å³ per formula unit, relative energy 4 meV/atom
   Bi: 6 to 7 O at 2.16–2.90 Å
   Mo: 6 O at 1.75–2.25 Å
   O: 0 to 2 Mo at 1.75–2.25 Å, 0 to 4 Bi at 2.16–2.90 Å

2) Pca2_1, 120.8 Å³ per formula unit, relative energy 0 meV/atom
   Bi: 6 to 7 O at 2.16–2.90 Å
   Mo: 6 O at 1.76–2.24 Å
   O: 0 to 2 Mo at 1.76–2.24 Å, 0 to 4 Bi at 2.16–2.90 Å

3) Pc, 120.8 Å³ per formula unit, relative energy 0 meV/atom
   Bi: 6 to 7 O at 2.16–2.89 Å
   Mo: 6 O at 1.76–2.24 Å
   O: 0 to 2 Mo at 1.76–2.24 Å, 0 to 4 Bi at 2.16–2.89 Å


# Bi2O3 polymorphs (±3 kJ/mol)

1) R-3c, 78.9 Å³ per formula unit, energy above the lowest 23.1 kJ/mol
   Bi: 6 O at 2.22–2.53 Å
   O: 4 Bi at 2.22–2.53 Å

2) P2_1/c, 81.7 Å³ per formula unit, energy above the lowest 0.0 kJ/mol
   Bi: 6 O at 2.13–2.79 Å
   Bi: 5 O at 2.12–2.64 Å
   O: 4 Bi at 2.12–2.79 Å
   O: 3 Bi at 2.13–2.43 Å
   O: 4 Bi at 2.19–2.64 Å

3) Pa-3, 89.3 Å³ per formula unit, energy above the lowest 15.6 kJ/mol
   Bi: 6 O at 2.12–2.83 Å
   Bi: 5 O at 2.07–2.68 Å
   O: 4 Bi at 2.07–2.83 Å
   O: 3 Bi at 2.12–2.60 Å

4) I-43m, 114.3 Å³ per formula unit, energy above the lowest 129.5 kJ/mol
   Bi: 3 O at 2.06 Å
   O: 2 Bi at 2.06 Å
   O: 2 Bi at 2.06 Å